## Crystal structure (calculated, ±0.05 eV per atom)

### EuC2
Space group I4/mmm (No. 139), 6 atoms in the conventional cell
Cell: a = 4.004 Å, c = 6.697 Å
Eu ×2 at 0.0000 0.0000 0.0000
C ×4 at 0.5000 0.5000 0.0941
Volume 53.7 Å³ per formula unit, formation energy -0.47 eV per formula unit